Crystal structures of Dy5Bi3 (calculated, ±5 kJ/mol)

A) Pnma, 226.4 Å³ per formula unit, relative energy 0.0 kJ/mol; a = 8.105 Å, b = 9.421 Å, c = 11.858 Å
   Dy (0.851, 0.250, 0.214): 5 Bi at 3.09–3.32 Å, 12 Dy at 3.45–4.72 Å
   Dy (0.194, 0.062, 0.060): 5 Bi at 3.06–3.45 Å, 10 Dy at 3.31–4.66 Å
   Dy (0.976, 0.750, 0.492): 5 Bi at 3.14–3.20 Å, 10 Dy at 3.31–4.73 Å
   Dy (0.815, 0.750, 0.220): 6 Bi at 3.07–3.37 Å, 12 Dy at 3.47–4.72 Å
   Bi (0.908, 0.250, 0.956): 8 Dy at 3.06–3.33 Å
   Bi (0.066, 0.497, 0.325): 9 Dy at 3.17–3.45 Å
B) Pnma, 227.0 Å³ per formula unit, relative energy 5.0 kJ/mol; a = 11.824 Å, b = 9.418 Å, c = 8.154 Å
   Dy (0.564, 0.061, 0.311): 5 Bi at 3.05–3.52 Å, 10 Dy at 3.30–4.54 Å
   Dy (0.729, 0.250, 0.677): 6 Bi at 3.09–3.39 Å, 12 Dy at 3.51–4.72 Å
   Dy (0.504, 0.250, 0.981): 5 Bi at 3.11–3.20 Å, 10 Dy at 3.30–4.72 Å
   Dy (0.791, 0.250, 0.163): 5 Bi at 3.05–3.33 Å, 12 Dy at 3.44–4.72 Å
   Bi (0.972, 0.250, 0.897): 8 Dy at 3.05–3.39 Å
   Bi (0.824, 0.007, 0.438): 9 Dy at 3.17–3.52 Å

* * *

Crystal structures of Dy5Tl3 (±1.2 kcal/mol)

A) I4/mcm, 224.1 Å³ per formula unit, relative energy 1.9 kcal/mol
   Dy: 6 Tl at 3.12–3.50 Å, 8 Dy at 3.68 Å
   Dy: 5 Tl at 3.14–3.30 Å, 11 Dy at 3.39–4.26 Å
   Tl: 10 Dy at 3.30–3.50 Å
   Tl: 1 Tl at 3.05 Å, 8 Dy at 3.12–3.19 Å

B) P6_3/mcm, 226.4 Å³ per formula unit, relative energy 0.0 kcal/mol
   Dy: 6 Tl at 3.19 Å, 8 Dy at 3.26–3.84 Å
   Dy: 5 Tl at 3.11–3.55 Å, 10 Dy at 3.72–3.90 Å
   Tl: 9 Dy at 3.11–3.55 Å

* * *

Crystal structures of DyAgGe (±7 meV/atom)

A) P-62m, 61.9 Å³ per formula unit, relative energy 269 meV/atom; a = 7.330 Å, c = 3.988 Å
   Dy (0.000, 0.610, 0.500): 5 Ag at 2.86–3.02 Å, 6 Ge at 3.19–3.23 Å, 6 Dy at 3.92–3.99 Å
   Ag (0.667, 0.333, 0.000): 3 Ge at 2.70 Å, 6 Dy at 3.02 Å
   Ag (0.000, 0.000, 0.500): 6 Ge at 2.81 Å, 3 Dy at 2.86 Å
   Ge (0.729, 0.729, 0.000): 4 Ag at 2.70–2.81 Å, 6 Dy at 3.19–3.23 Å
B) P-62m, 60.4 Å³ per formula unit, relative energy 0 meV/atom; a = 7.075 Å, c = 4.182 Å
   Dy (0.000, 0.584, 0.500): 5 Ge at 2.95–2.98 Å, 6 Ag at 3.16–3.31 Å, 6 Dy at 3.68–4.18 Å
   Ag (0.750, 0.750, 0.000): 4 Ge at 2.70–2.74 Å, 2 Ag at 3.06 Å, 6 Dy at 3.16–3.31 Å
   Ge (0.000, 0.000, 0.500): 6 Ag at 2.74 Å, 3 Dy at 2.95 Å
   Ge (0.667, 0.333, 0.000): 3 Ag at 2.70 Å, 6 Dy at 2.98 Å

* * *

Crystal structures of DyAgSi

a) P-6m2, 59.5 Å³ per formula unit, energy above the lowest 100 meV/atom; a = 4.376 Å, c = 3.585 Å
   Dy (0.000, 0.000, 0.500): 6 Ag at 3.10 Å, 6 Si at 3.10 Å, 8 Dy at 3.59–4.38 Å
   Si (0.667, 0.333, 0.000): 3 Ag at 2.53 Å, 6 Dy at 3.10 Å
   Ag (0.333, 0.667, 0.000): 3 Si at 2.53 Å, 6 Dy at 3.10 Å, 2 Ag at 3.59 Å

b) P-62m, 58.7 Å³ per formula unit, energy above the lowest 0 meV/atom; a = 6.987 Å, c = 4.163 Å
   Dy (0.418, 0.418, 0.500): 5 Si at 2.92–2.95 Å, 6 Ag at 3.12–3.29 Å, 6 Dy at 3.63–4.16 Å
   Si (0.667, 0.333, 0.000): 3 Ag at 2.67 Å, 6 Dy at 2.95 Å
   Si (0.000, 0.000, 0.500): 6 Ag at 2.71 Å, 3 Dy at 2.92 Å
   Ag (0.751, 0.751, 0.000): 4 Si at 2.67–2.71 Å, 2 Ag at 3.01 Å, 6 Dy at 3.12–3.29 Å